Relaxed crystal structures (calculated, machine-learned potential, ±5 kJ/mol per atom)

CaSmMnSnO6
Space group Pc (No. 7), 20 atoms in the conventional cell
Cell: a = 5.454 Å, b = 5.748 Å, c = 9.329 Å, β = 125.33 °
Ca ×2; neighbours 8 O at 2.33–2.72 Å
Sm ×2; neighbours 9 O at 2.30–3.26 Å
Mn ×2; neighbours 6 O at 1.91–2.16 Å
Sn ×2; neighbours 6 O at 2.00–2.12 Å
O ×2; neighbours 1 Mn at 1.92 Å, 1 Sn at 2.07 Å, 2 Sm at 2.32–3.26 Å, 1 Ca at 2.43 Å
O ×2; neighbours 1 Sn at 2.00 Å, 1 Mn at 2.12 Å, 1 Sm at 2.30 Å, 2 Ca at 2.62–2.72 Å
O ×2; neighbours 1 Mn at 2.02 Å, 1 Sn at 2.07 Å, 1 Sm at 2.34 Å, 2 Ca at 2.63–2.65 Å
O ×2; neighbours 1 Mn at 2.02 Å, 1 Sn at 2.12 Å, 1 Ca at 2.38 Å, 2 Sm at 2.55–2.65 Å
O ×2; neighbours 1 Sn at 2.00 Å, 1 Mn at 2.16 Å, 1 Ca at 2.33 Å, 2 Sm at 2.56–2.70 Å
O ×2; neighbours 1 Mn at 1.91 Å, 1 Sn at 2.06 Å, 1 Ca at 2.33 Å, 1 Sm at 2.37 Å
Volume 119.3 Å³ per formula unit, formation energy -2673 kJ/mol

Mg6CeCu
Space group Amm2 (No. 38), 16 atoms in the conventional cell
Cell: a = 4.890 Å, b = 5.934 Å, c = 12.984 Å
Ce ×2; neighbours 2 Cu at 3.17 Å, 14 Mg at 3.20–4.01 Å, 2 Ce at 4.89 Å
Mg ×4; neighbours 1 Cu at 2.72 Å, 8 Mg at 2.93–3.47 Å, 2 Ce at 3.46–3.68 Å
Mg ×4; neighbours 2 Cu at 2.89 Å, 6 Mg at 2.93–3.20 Å, 2 Ce at 3.28 Å
Mg ×2; neighbours 8 Mg at 3.10–3.47 Å, 2 Cu at 3.32 Å, 4 Ce at 4.01 Å
Mg ×2; neighbours 8 Mg at 3.06–3.20 Å, 2 Ce at 3.20 Å
Cu ×2; neighbours 8 Mg at 2.72–3.32 Å, 2 Ce at 3.17 Å
Volume 188.4 Å³ per formula unit, formation energy 17 kJ/mol

BaFe4Ti2O11
Space group C2/c (No. 15), 72 atoms in the conventional cell
Cell: a = 5.868 Å, b = 10.167 Å, c = 13.145 Å, β = 90.28 °
Ba ×4; neighbours 12 O at 2.76–2.94 Å
Ti ×4; neighbours 6 O at 1.94–2.00 Å
Ti ×4; neighbours 5 O at 1.82–2.12 Å
Fe ×8; neighbours 6 O at 1.90–2.15 Å
Fe ×4; neighbours 6 O at 1.97–2.08 Å
Fe ×4; neighbours 6 O at 1.97–2.08 Å
O ×8; neighbours 2 Ti at 2.00–2.12 Å, 2 Fe at 2.08 Å
O ×8; neighbours 3 Fe at 1.90–1.97 Å, 1 Ba at 2.76 Å
O ×8; neighbours 1 Ti at 1.94 Å, 2 Fe at 1.95–1.98 Å, 1 Ba at 2.76 Å
O ×8; neighbours 1 Ti at 1.94 Å, 2 Fe at 1.95–1.99 Å, 1 Ba at 2.76 Å
O ×8; neighbours 1 Ti at 1.82 Å, 2 Fe at 2.13–2.15 Å, 2 Ba at 2.93 Å
O ×4; neighbours 1 Ti at 1.83 Å, 2 Fe at 2.11 Å, 2 Ba at 2.94 Å
Volume 196.0 Å³ per formula unit, formation energy -4225 kJ/mol

EuFe2Al8
Space group Pbam (No. 55), 44 atoms in the conventional cell
Cell: a = 12.495 Å, b = 14.445 Å, c = 4.010 Å
Eu ×4; neighbours 15 Al at 3.15–3.96 Å, 5 Fe at 3.98–4.10 Å, 2 Eu at 4.01 Å
Al ×2; neighbours 2 Fe at 2.34 Å, 8 Al at 2.80–2.90 Å, 2 Eu at 3.29 Å
Al ×2; neighbours 4 Fe at 2.43 Å, 8 Al at 2.63–2.94 Å
Al ×4; neighbours 2 Fe at 2.51 Å, 7 Al at 2.67–2.97 Å, 2 Eu at 3.21 Å
Al ×4; neighbours 2 Fe at 2.59 Å, 6 Al at 2.65–2.87 Å, 2 Eu at 3.17 Å
Al ×4; neighbours 2 Fe at 2.57 Å, 5 Al at 2.63–2.83 Å, 2 Eu at 3.16 Å
Al ×4; neighbours 3 Fe at 2.46–2.57 Å, 6 Al at 2.94–3.01 Å, 2 Eu at 3.93–3.96 Å
Al ×4; neighbours 2 Fe at 2.35 Å, 8 Al at 2.80–2.93 Å, 2 Eu at 3.21–3.35 Å
Al ×4; neighbours 2 Fe at 2.53 Å, 7 Al at 2.68–3.01 Å, 2 Eu at 3.22 Å
Al ×4; neighbours 2 Fe at 2.57 Å, 7 Al at 2.67–2.87 Å, 2 Eu at 3.15 Å
Fe ×4; neighbours 9 Al at 2.36–2.59 Å, 1 Fe at 2.75 Å, 2 Eu at 4.03–4.10 Å
Fe ×4; neighbours 9 Al at 2.34–2.57 Å, 3 Eu at 3.98–4.05 Å
Volume 181.0 Å³ per formula unit, formation energy -365 kJ/mol

Cu3Al2Se6
Space group I-42d (No. 122), 44 atoms in the conventional cell
Cell: a = 5.361 Å, c = 32.920 Å
Al ×8; neighbours 4 Se at 2.36–2.41 Å
Cu ×4; neighbours 4 Se at 2.39 Å
Cu ×8; neighbours 4 Se at 2.36–2.38 Å
Se ×16; neighbours 2 Cu at 2.36–2.39 Å, 1 Al at 2.36 Å
Se ×8; neighbours 2 Cu at 2.38 Å, 2 Al at 2.41 Å
Volume 236.5 Å³ per formula unit, formation energy -516 kJ/mol

RbK2GdV2O8
Space group P-3m1 (No. 164), 14 atoms in the conventional cell
Cell: a = 5.958 Å, c = 7.611 Å
K ×2; neighbours 10 O at 2.58–3.21 Å
Rb ×1; neighbours 12 O at 3.04–3.44 Å
Gd ×1; neighbours 6 O at 2.27 Å
V ×2; neighbours 4 O at 1.65–1.74 Å
O ×6; neighbours 1 V at 1.74 Å, 1 Gd at 2.27 Å, 3 K at 2.98–3.21 Å, 1 Rb at 3.04 Å
O ×2; neighbours 1 V at 1.65 Å, 1 K at 2.58 Å, 3 Rb at 3.44 Å
Volume 233.9 Å³ per formula unit, formation energy -3672 kJ/mol